Crystal structures (calculated, machine-learned potential, ±3 kJ/mol per atom)

### K4SnTe2Se2
Space group Pnma (No. 62), 36 atoms in the conventional cell
Cell: a = 14.805 Å, b = 10.545 Å, c = 8.395 Å
K ×4 at 0.0000 0.0000 0.0000; neighbours 2 Se at 3.28 Å, 4 Te at 3.65–3.73 Å
K ×8 at 0.2297 0.9635 0.6434; neighbours 2 Se at 3.24–3.42 Å, 4 Te at 3.46–3.81 Å
K ×4 at 0.0651 0.2500 0.4822; neighbours 4 Se at 3.32–3.38 Å, 2 Te at 3.59–4.00 Å
Sn ×4 at 0.6620 0.7500 0.2374; neighbours 2 Se at 2.50 Å, 2 Te at 2.75 Å
Te ×4 at 0.8337 0.2500 0.0645; neighbours 1 Sn at 2.75 Å, 7 K at 3.46–4.00 Å
Te ×4 at 0.1627 0.2500 0.8733; neighbours 1 Sn at 2.76 Å, 7 K at 3.57–3.73 Å
Se ×8 at 0.0841 0.9469 0.3553; neighbours 1 Sn at 2.50 Å, 5 K at 3.24–3.42 Å
Volume 327.7 Å³ per formula unit, formation energy -957 kJ/mol

---

### K2ZnSn2Se6
Space group P4/ncc (No. 130), 44 atoms in the conventional cell, origin choice 2
Cell: a = 8.099 Å, c = 19.511 Å
K ×4 at 0.7500 0.7500 0.1762; neighbours 8 Se at 3.35–3.43 Å
K ×4 at 0.2500 0.2500 0.0247; neighbours 8 Se at 3.32–3.55 Å
Zn ×4 at 0.7500 0.2500 0.0000; neighbours 4 Se at 2.51 Å
Sn ×8 at 0.7500 0.2500 0.1615; neighbours 4 Se at 2.49–2.57 Å
Se ×16 at 0.5917 0.0695 0.0814; neighbours 1 Sn at 2.49 Å, 1 Zn at 2.51 Å, 3 K at 3.32–3.55 Å
Se ×8 at 0.9158 0.0842 0.2500; neighbours 2 Sn at 2.57 Å, 2 K at 3.35 Å
Volume 319.9 Å³ per formula unit, formation energy -928 kJ/mol

---

### K2TeSe3
Space group P2_1/c (No. 14), 24 atoms in the conventional cell
Cell: a = 10.103 Å, b = 6.524 Å, c = 13.007 Å, β = 105.31 °
K ×4 at 0.5067 0.7531 0.1249; neighbours 6 Se at 3.26–3.30 Å
K ×4 at 0.1623 0.2558 0.0462; neighbours 6 Se at 3.30–3.61 Å
Te ×4 at 0.7880 0.2850 0.1682; neighbours 3 Se at 2.49 Å
Se ×4 at 0.8383 0.8445 0.7038; neighbours 1 Te at 2.49 Å, 3 K at 3.30–3.32 Å
Se ×4 at 0.5329 0.2553 0.1331; neighbours 1 Te at 2.50 Å, 5 K at 3.26–3.61 Å
Se ×4 at 0.8237 0.2559 0.4865; neighbours 1 Te at 2.50 Å, 4 K at 3.27–3.30 Å
Volume 206.7 Å³ per formula unit, formation energy -471 kJ/mol